# MgG3, G = Eu, Tb, Ho, Er, Tm, Yb and Lu, space group P6_3/mmc (No. 194) (computed, ±1.2 kcal/mol per atom)

compound  a (Å)  c (Å)  volume per formula unit (Å³)  shortest distance from G (Å)  formation energy (kcal/mol)
MgEu3     7.689  6.174  158.1                         3.72                          -1
MgTb3     6.953  5.584  116.9                         3.42                          -1
MgHo3     6.890  5.533  113.7                         3.39                          0
MgEr3     6.874  5.518  112.9                         3.39                          0
MgTm3     6.859  5.510  112.2                         3.38                          0
MgYb3     7.321  5.945  138.0                         3.59                          -1
MgLu3     6.835  5.478  110.8                         3.37                          1

* * *

# G3Mn, G = Na, K and Rb, space group I4/mmm (No. 139) (±0.05 eV per atom)

compound,a (Å),c (Å),volume per formula unit (Å³),shortest distance from G (Å),formation energy (eV per formula unit)
Na3Mn,5.008,9.763,122.4,3.50,1.38
K3Mn,6.062,11.056,203.2,4.10,1.78
Rb3Mn,6.445,11.518,239.2,4.32,1.88

* * *

# K3NaJ2O8, J = Cr, Mo and W, space group C2/c (No. 15) (±0.03 eV/atom)

| compound | a (Å) | b (Å) | c (Å) | β (°) | volume per formula unit (Å³) | J–O distance (Å) | energy of formation (eV/atom) |
| --- | --- | --- | --- | --- | --- | --- | --- |
| K3NaCr2O8 | 10.022 | 5.812 | 14.937 | 90.4 | 217.5 | 1.63 | -2.058 |
| K3NaMo2O8 | 10.307 | 5.988 | 15.127 | 90.7 | 233.4 | 1.76 | -2.217 |
| K3NaW2O8 | 10.335 | 6.009 | 15.135 | 90.9 | 235.0 | 1.77 | -2.319 |

* * *

# J3Pr, J = Pm, Sm, Tb, Dy, Ho, Er and Tm, space group I4/mmm (No. 139) (±0.05 eV/atom)

Pm3Pr: a 5.073 Å; c 10.122 Å; shortest distance from J 3.58 Å; formation energy 0.018 eV/atom. Sm3Pr: a 5.066 Å; c 10.090 Å; shortest distance from J 3.57 Å; formation energy 0.017 eV/atom. Tb3Pr: a 5.030 Å; c 10.015 Å; shortest distance from J 3.55 Å; formation energy 0.028 eV/atom. Dy3Pr: a 5.003 Å; c 9.960 Å; shortest distance from J 3.53 Å; formation energy 0.029 eV/atom. Ho3Pr: a 4.996 Å; c 9.933 Å; shortest distance from J 3.52 Å; formation energy 0.035 eV/atom. Er3Pr: a 4.983 Å; c 9.926 Å; shortest distance from J 3.52 Å; formation energy 0.036 eV/atom. Tm3Pr: a 4.982 Å; c 9.878 Å; shortest distance from J 3.51 Å; formation energy 0.038 eV/atom.